Crystal structures (calculated, ±0.05 eV per atom)

### CaGa2P2
Space group P6_3/mmc (No. 194), 10 atoms in the conventional cell
Cell: a = 3.829 Å, c = 16.393 Å
Ca ×2 at 0.0000 0.0000 0.0000; neighbours 6 P at 2.90 Å, 6 Ga at 3.63 Å, 6 Ca at 3.83 Å
Ga ×4 at 0.6667 0.3333 0.8245; neighbours 3 P at 2.43 Å, 1 Ga at 2.44 Å, 3 Ca at 3.63 Å
P ×4 at 0.6667 0.3333 0.3857; neighbours 3 Ga at 2.43 Å, 3 Ca at 2.90 Å
Volume 104.1 Å³ per formula unit, formation energy -3.91 eV per formula unit

### Ca3Pd2Ga2
Space group Pbcm (No. 57), 28 atoms in the conventional cell
Cell: a = 5.795 Å, b = 7.858 Å, c = 13.805 Å
Ca ×8 at 0.6408 0.6060 0.0993; neighbours 4 Pd at 3.00–3.14 Å, 5 Ga at 3.10–3.47 Å, 8 Ca at 3.55–4.25 Å
Ca ×4 at 0.8652 0.2563 0.2500; neighbours 5 Ga at 3.03–3.45 Å, 4 Pd at 3.15 Å, 8 Ca at 3.68–4.23 Å
Ga ×4 at 0.8728 0.2500 0.0000; neighbours 4 Pd at 2.55–2.61 Å, 8 Ca at 3.33–3.47 Å
Ga ×4 at 0.3522 0.4052 0.2500; neighbours 2 Pd at 2.57 Å, 7 Ca at 3.03–3.19 Å
Pd ×8 at 0.1328 0.4677 0.0918; neighbours 3 Ga at 2.55–2.61 Å, 6 Ca at 3.00–3.15 Å, 1 Pd at 3.01 Å
Volume 157.2 Å³ per formula unit, formation energy -4.85 eV per formula unit

### Ca2Pd2Ga
Space group C2/c (No. 15), 20 atoms in the conventional cell
Cell: a = 9.898 Å, b = 5.681 Å, c = 7.733 Å, β = 103.26 °
Ca ×8 at 0.8501 0.6347 0.8502; neighbours 6 Pd at 3.04–3.11 Å, 4 Ga at 3.37 Å, 7 Ca at 3.60–4.16 Å
Ga ×4 at 0.5000 0.6348 0.7500; neighbours 4 Pd at 2.53–2.56 Å, 8 Ca at 3.37 Å
Pd ×8 at 0.6279 0.6319 0.5023; neighbours 2 Ga at 2.53–2.56 Å, 2 Pd at 2.77–2.94 Å, 6 Ca at 3.04–3.11 Å
Volume 105.8 Å³ per formula unit, formation energy -3.77 eV per formula unit

### Ca2Pt2Ga
Space group C2/c (No. 15), 20 atoms in the conventional cell
Cell: a = 9.764 Å, b = 5.655 Å, c = 7.755 Å, β = 102.63 °
Ca ×8 at 0.6498 0.1355 0.6495; neighbours 6 Pt at 3.03–3.08 Å, 4 Ga at 3.31–3.40 Å, 7 Ca at 3.59–4.17 Å
Ga ×4 at 0.5000 0.6260 0.7500; neighbours 4 Pt at 2.52–2.56 Å, 8 Ca at 3.31–3.40 Å
Pt ×8 at 0.3697 0.6342 0.9967; neighbours 2 Ga at 2.52–2.56 Å, 2 Pt at 2.69–2.95 Å, 6 Ca at 3.03–3.08 Å
Volume 104.5 Å³ per formula unit, formation energy -4.48 eV per formula unit

### CaGa2S4
Space group Cccm (No. 66), 28 atoms in the conventional cell
Cell: a = 5.987 Å, b = 10.032 Å, c = 10.068 Å
Ca ×4 at 0.5000 0.0000 0.2500; neighbours 8 S at 2.97–3.03 Å
Ga ×8 at 0.5018 0.7332 0.0000; neighbours 4 S at 2.25–2.33 Å
S ×8 at 0.2727 0.9206 0.0000; neighbours 2 Ga at 2.25–2.33 Å, 2 Ca at 2.97 Å
S ×8 at 0.2500 0.7500 0.3283; neighbours 2 Ga at 2.29 Å, 2 Ca at 3.03 Å
Volume 151.2 Å³ per formula unit, formation energy -9.41 eV per formula unit

### Ca2GaSi
Space group Amm2 (No. 38), 8 atoms in the conventional cell
Cell: a = 4.086 Å, b = 4.433 Å, c = 10.982 Å
Ca ×2 at 0.0000 0.5000 0.1399; neighbours 4 Si at 3.11 Å, 3 Ga at 3.18–3.21 Å, 8 Ca at 3.71–4.09 Å
Ca ×2 at 0.5000 0.0000 0.3578; neighbours 4 Ga at 3.12 Å, 3 Si at 3.16–3.22 Å, 8 Ca at 3.71–4.09 Å
Ga ×2 at 0.0000 0.5000 0.4321; neighbours 2 Si at 2.55 Å, 7 Ca at 3.12–3.21 Å
Si ×2 at 0.5000 0.0000 0.0704; neighbours 2 Ga at 2.55 Å, 7 Ca at 3.11–3.22 Å
Volume 99.5 Å³ per formula unit, formation energy -2.10 eV per formula unit

### Ca65Ga24Sn19
Space group P-3m1 (No. 164), 108 atoms in the conventional cell
Cell: a = 11.400 Å, c = 27.886 Å
Ca ×12 at 0.0011 0.6691 0.3328; neighbours 2 Ga at 3.11–3.14 Å, 2 Sn at 3.23–3.28 Å, 10 Ca at 3.76–3.95 Å
Ca ×6 at 0.3193 0.3193 0.0000; neighbours 2 Ga at 3.15 Å, 3 Sn at 3.32–3.64 Å, 9 Ca at 3.56–4.12 Å
Ca ×6 at 0.7822 0.5644 0.2156; neighbours 2 Ga at 3.08–3.13 Å, 2 Sn at 3.27 Å, 10 Ca at 3.82–3.95 Å
Ca ×6 at 0.1038 0.2076 0.8977; neighbours 2 Ga at 3.16–3.19 Å, 3 Sn at 3.30–3.51 Å, 9 Ca at 3.55–4.06 Å
Ca ×6 at 0.4440 0.8880 0.5563; neighbours 2 Ga at 3.13 Å, 2 Sn at 3.27 Å, 10 Ca at 3.79–3.95 Å
Ca ×1 at 0.0000 0.0000 0.5000; neighbours 6 Sn at 3.50 Å, 8 Ca at 3.63 Å
Ca ×2 at 0.3333 0.6667 0.1645; neighbours 6 Sn at 3.36–3.61 Å, 8 Ca at 3.57–3.68 Å
Ca ×6 at 0.1736 0.3472 0.4568; neighbours 3 Ga at 3.20 Å, 3 Sn at 3.28 Å, 10 Ca at 3.63–4.20 Å
Ca ×6 at 0.5058 0.0116 0.1212; neighbours 3 Ga at 3.19–3.22 Å, 3 Sn at 3.21–3.36 Å, 10 Ca at 3.61–4.20 Å
Ca ×6 at 0.8406 0.6813 0.7915; neighbours 3 Sn at 3.18–3.33 Å, 3 Ga at 3.19–3.21 Å, 10 Ca at 3.65–4.22 Å
Ca ×2 at 0.3333 0.6667 0.2963; neighbours 3 Ga at 3.21 Å, 3 Sn at 3.31 Å, 10 Ca at 3.68–4.22 Å
Ca ×2 at 0.6667 0.3333 0.9635; neighbours 3 Ga at 3.20 Å, 3 Sn at 3.25 Å, 10 Ca at 3.57–4.14 Å
Ca ×2 at 0.0000 0.0000 0.6306; neighbours 3 Ga at 3.19 Å, 3 Sn at 3.28 Å, 10 Ca at 3.64–4.20 Å
Ca ×2 at 0.3333 0.6667 0.6743; neighbours 12 Ca at 3.82–3.95 Å
Ga ×6 at 0.4120 0.8240 0.3969; neighbours 3 Ga at 2.69 Å, 6 Ca at 3.13–3.21 Å
Ga ×6 at 0.7460 0.4920 0.0636; neighbours 3 Ga at 2.67–2.71 Å, 6 Ca at 3.15–3.20 Å
Ga ×6 at 0.0784 0.1569 0.7307; neighbours 3 Ga at 2.68–2.71 Å, 6 Ca at 3.11–3.21 Å
Ga ×2 at 0.3333 0.6667 0.4759; neighbours 3 Ga at 2.70 Å, 6 Ca at 3.13–3.20 Å
Ga ×2 at 0.6667 0.3333 0.1412; neighbours 3 Ga at 2.67 Å, 6 Ca at 3.08–3.22 Å
Ga ×2 at 0.0000 0.0000 0.8103; neighbours 3 Ga at 2.71 Å, 6 Ca at 3.19 Å
Sn ×6 at 0.8553 0.1447 0.4275; neighbours 9 Ca at 3.27–3.50 Å
Sn ×6 at 0.1924 0.8076 0.0968; neighbours 9 Ca at 3.18–3.36 Å
Sn ×6 at 0.5185 0.4815 0.7596; neighbours 9 Ca at 3.23–3.61 Å
Sn ×1 at 0.0000 0.0000 0.0000; neighbours 12 Ca at 3.51–3.64 Å
Volume 3138.8 Å³ per formula unit, formation energy -64.28 eV per formula unit

### Ca2Zn3Ga
Space group Cm (No. 8), 12 atoms in the conventional cell
Cell: a = 10.608 Å, b = 4.486 Å, c = 7.286 Å, β = 133.12 °
Ca ×2 at 0.5444 0.0000 0.7954; neighbours 9 Zn at 3.12–3.31 Å, 3 Ga at 3.25–3.30 Å, 4 Ca at 3.69–3.89 Å
Ca ×2 at 0.4548 0.0000 0.2033; neighbours 9 Zn at 3.09–3.30 Å, 3 Ga at 3.12–3.17 Å, 4 Ca at 3.69–3.89 Å
Zn ×2 at 0.3382 0.5000 0.3873; neighbours 3 Zn at 2.62–2.91 Å, 1 Ga at 2.64 Å, 6 Ca at 3.13–3.30 Å
Zn ×2 at 0.8337 0.0000 0.7820; neighbours 2 Ga at 2.60 Å, 2 Zn at 2.69–2.91 Å, 6 Ca at 3.12–3.28 Å
Zn ×2 at 0.1646 0.0000 0.2240; neighbours 3 Zn at 2.62–2.69 Å, 1 Ga at 2.80 Å, 6 Ca at 3.09–3.31 Å
Ga ×2 at 0.6647 0.5000 0.6080; neighbours 4 Zn at 2.60–2.80 Å, 6 Ca at 3.12–3.30 Å
Volume 126.6 Å³ per formula unit, formation energy -2.05 eV per formula unit